## Relaxed crystal structures (computed, machine-learned potential, ±0.05 eV per atom)

CH8Cl2N2O10
Space group Pbcn (No. 60), 92 atoms in the conventional cell
Cell: a = 8.132 Å, b = 11.600 Å, c = 9.566 Å
H ×8 at 0.1934 0.5936 0.6862; neighbours 1 N at 1.03 Å
H ×8 at 0.9351 0.8789 0.6735; neighbours 1 C at 1.09 Å
H ×8 at 0.2204 0.4996 0.3190; neighbours 1 N at 1.04 Å
H ×8 at 0.6632 0.3777 0.1901; neighbours 1 N at 1.03 Å
C ×4 at 0.0000 0.0689 0.2500; neighbours 2 H at 1.09 Å, 2 O at 1.41 Å
N ×8 at 0.2213 0.9416 0.2532; neighbours 3 H at 1.03 Å, 1 O at 1.41 Å
Cl ×8 at 0.9744 0.6713 0.0389; neighbours 4 O at 1.42–1.45 Å
O ×8 at 0.1067 0.9995 0.6685; neighbours 1 C at 1.41 Å, 1 N at 1.41 Å
O ×8 at 0.5276 0.2908 0.0792; neighbours 1 Cl at 1.44 Å
O ×8 at 0.0986 0.6112 0.1145; neighbours 1 Cl at 1.42 Å
O ×8 at 0.0061 0.3362 0.3903; neighbours 1 Cl at 1.45 Å
O ×8 at 0.8141 0.3790 0.5647; neighbours 1 Cl at 1.45 Å
Volume 225.6 Å³ per formula unit, formation energy -6.26 eV per formula unit

---

Pb3Fe2P4O16
Space group P2_1/c (No. 14), 50 atoms in the conventional cell
Cell: a = 8.967 Å, b = 9.040 Å, c = 9.270 Å, β = 116.76 °
Fe ×4 at 0.7462 0.3674 0.7425; neighbours 6 O at 1.97–2.03 Å
P ×4 at 0.9261 0.0881 0.6403; neighbours 4 O at 1.51–1.55 Å
P ×4 at 0.4814 0.6375 0.6570; neighbours 4 O at 1.53–1.55 Å
Pb ×4 at 0.1991 0.2084 0.9676; neighbours 6 O at 2.36–3.05 Å
Pb ×2 at 0.5000 0.0000 0.5000; neighbours 8 O at 2.54–2.70 Å
O ×4 at 0.3425 0.9110 0.9939; neighbours 1 P at 1.53 Å, 1 Fe at 2.01 Å, 1 Pb at 2.94 Å
O ×4 at 0.4094 0.7932 0.2648; neighbours 1 P at 1.55 Å, 1 Fe at 1.99 Å, 1 Pb at 2.70 Å
O ×4 at 0.8879 0.9531 0.2559; neighbours 1 P at 1.55 Å, 1 Fe at 2.03 Å, 1 Pb at 2.36 Å
O ×4 at 0.4202 0.4967 0.2422; neighbours 1 P at 1.54 Å, 1 Fe at 1.99 Å, 1 Pb at 2.65 Å
O ×4 at 0.0946 0.7149 0.7591; neighbours 1 P at 1.54 Å, 1 Fe at 1.99 Å, 1 Pb at 2.52 Å
O ×4 at 0.4006 0.2465 0.8673; neighbours 1 P at 1.54 Å, 2 Pb at 2.40–2.56 Å
O ×4 at 0.1040 0.8533 0.5236; neighbours 1 P at 1.51 Å, 1 Fe at 1.97 Å, 1 Pb at 3.05 Å
O ×4 at 0.8135 0.9567 0.6271; neighbours 1 P at 1.53 Å, 2 Pb at 2.39–2.54 Å
Volume 335.5 Å³ per formula unit, formation energy -53.95 eV per formula unit

---

Ir2B3
Space group C2/m (No. 12), 20 atoms in the conventional cell
Cell: a = 10.253 Å, b = 3.168 Å, c = 6.104 Å, β = 90.15 °
B ×4 at 0.6748 0.5000 0.5209; neighbours 4 Ir at 2.14–2.21 Å
B ×4 at 0.5599 0.0000 0.6156; neighbours 1 B at 1.87 Å, 4 Ir at 2.13–2.17 Å
B ×4 at 0.7376 0.0000 0.9283; neighbours 2 B at 1.83 Å, 6 Ir at 2.15–2.44 Å
Ir ×4 at 0.5999 0.5000 0.8496; neighbours 6 B at 2.15–2.17 Å, 8 Ir at 2.75–3.17 Å
Ir ×4 at 0.8595 0.5000 0.7069; neighbours 8 B at 2.13–2.44 Å, 7 Ir at 2.80–3.17 Å
Volume 49.6 Å³ per formula unit, formation energy -0.10 eV per formula unit

---

Hf5CoSn3
Space group P6_3/mcm (No. 193), 18 atoms in the conventional cell
Cell: a = 8.518 Å, c = 5.714 Å
Hf ×6 at 0.2506 0.0000 0.2500; neighbours 2 Co at 2.57 Å, 5 Sn at 2.95–3.11 Å, 10 Hf at 3.55–3.70 Å
Hf ×4 at 0.3333 0.6667 0.0000; neighbours 8 Hf at 2.86–3.55 Å, 6 Sn at 2.98 Å
Co ×2 at 0.0000 0.0000 0.0000; neighbours 6 Hf at 2.57 Å, 2 Co at 2.86 Å
Sn ×6 at 0.6051 0.0000 0.2500; neighbours 9 Hf at 2.95–3.11 Å, 2 Sn at 3.37 Å
Volume 179.5 Å³ per formula unit, formation energy -4.80 eV per formula unit
Same arrangement of atoms: Zr5CuBi3, Zr5GaPb3

---

CuH36C8N10O8
Space group C2/c (No. 15), 252 atoms in the conventional cell
Cell: a = 23.370 Å, b = 6.830 Å, c = 13.181 Å, β = 106.43 °
Cu ×4 at 0.0000 0.3089 0.7500; neighbours 4 N at 1.92–1.95 Å
H ×8 at 0.4264 0.8152 0.1556; neighbours 1 C at 1.09 Å
H ×8 at 0.4212 0.5583 0.1322; neighbours 1 C at 1.09 Å
H ×8 at 0.0545 0.1234 0.0691; neighbours 1 C at 1.09 Å
H ×8 at 0.0249 0.1114 0.1772; neighbours 1 C at 1.09 Å
H ×8 at 0.0447 0.3429 0.1360; neighbours 1 C at 1.09 Å
H ×8 at 0.3500 0.2093 0.9446; neighbours 1 O at 0.98 Å
H ×8 at 0.3656 0.9845 0.9446; neighbours 1 O at 0.98 Å
H ×8 at 0.3517 0.5600 0.8928; neighbours 1 O at 0.98 Å
H ×8 at 0.3032 0.4651 0.9394; neighbours 1 O at 0.98 Å
H ×8 at 0.3056 0.3189 0.7651; neighbours 1 O at 0.97 Å
H ×8 at 0.3011 0.1183 0.7060; neighbours 1 O at 0.97 Å
H ×8 at 0.2267 0.5522 0.5259; neighbours 1 O at 0.97 Å
H ×8 at 0.2795 0.4284 0.5909; neighbours 1 O at 0.98 Å
H ×8 at 0.0402 0.3038 0.9528; neighbours 1 N at 1.01 Å
H ×8 at 0.3907 0.8412 0.6356; neighbours 1 N at 1.02 Å
H ×8 at 0.2937 0.7891 0.7787; neighbours 1 N at 1.02 Å
H ×8 at 0.3031 0.7752 0.6578; neighbours 1 N at 1.02 Å
H ×8 at 0.3755 0.7221 0.0404; neighbours 1 C at 1.08 Å
C ×8 at 0.4552 0.7669 0.9373; neighbours 3 N at 1.32–1.37 Å
C ×8 at 0.3799 0.8056 0.7747; neighbours 3 N at 1.31–1.39 Å
C ×8 at 0.4194 0.7019 0.0949; neighbours 3 H at 1.08 Å, 1 N at 1.46 Å
C ×8 at 0.0259 0.1991 0.1088; neighbours 3 H at 1.09 Å, 1 N at 1.45 Å
N ×8 at 0.0000 0.3035 0.8978; neighbours 1 H at 1.01 Å, 1 C at 1.32 Å, 1 Cu at 1.95 Å
N ×8 at 0.4142 0.8131 0.7119; neighbours 1 H at 1.02 Å, 1 C at 1.31 Å, 1 Cu at 1.92 Å
N ×8 at 0.3189 0.8329 0.7315; neighbours 2 H at 1.02 Å, 1 C at 1.39 Å
N ×8 at 0.3964 0.7762 0.8804; neighbours 2 C at 1.35–1.37 Å
N ×8 at 0.4654 0.7140 0.0403; neighbours 3 C at 1.36–1.46 Å
O ×8 at 0.3532 0.0881 0.9851; neighbours 2 H at 0.98 Å
O ×8 at 0.3275 0.4418 0.8907; neighbours 2 H at 0.98 Å
O ×8 at 0.2909 0.2565 0.6962; neighbours 2 H at 0.97 Å
O ×8 at 0.2699 0.5388 0.5420; neighbours 2 H at 0.97 Å
Volume 504.5 Å³ per formula unit, formation energy -30.24 eV per formula unit

---

Li3Fe4SnO8
Space group P-1 (No. 2), 16 atoms in the conventional cell
Cell: a = 5.960 Å, b = 5.970 Å, c = 6.001 Å, α = 118.36 °, β = 92.41 °, γ = 118.40 °
Li ×1 at 0.5000 0.0000 0.0000; neighbours 6 O at 2.03–2.24 Å
Li ×1 at 0.0000 0.5000 0.5000; neighbours 6 O at 2.08–2.29 Å
Li ×1 at 0.0000 0.5000 0.0000; neighbours 6 O at 2.08–2.28 Å
Fe ×1 at 0.5000 0.0000 0.5000; neighbours 6 O at 2.07–2.17 Å
Fe ×1 at 0.0000 0.0000 0.0000; neighbours 6 O at 2.07–2.17 Å
Fe ×1 at 0.5000 0.5000 0.5000; neighbours 6 O at 2.06 Å
Fe ×1 at 0.0000 0.0000 0.5000; neighbours 6 O at 2.10–2.15 Å
Sn ×1 at 0.5000 0.5000 0.0000; neighbours 6 O at 2.05–2.07 Å
O ×2 at 0.7460 0.5167 0.2677; neighbours 1 Sn at 2.06 Å, 2 Fe at 2.07–2.10 Å, 3 Li at 2.08–2.25 Å
O ×2 at 0.2690 0.0284 0.7693; neighbours 2 Li at 2.03–2.29 Å, 1 Sn at 2.05 Å, 3 Fe at 2.12–2.16 Å
O ×2 at 0.7390 0.5000 0.7589; neighbours 3 Fe at 2.06–2.17 Å, 1 Sn at 2.07 Å, 2 Li at 2.08–2.24 Å
O ×2 at 0.2620 0.0263 0.2646; neighbours 4 Fe at 2.06–2.15 Å, 2 Li at 2.17–2.28 Å
Volume 155.1 Å³ per formula unit, formation energy -28.98 eV per formula unit